# Crystal structures (calculated, machine-learned potential, ±0.03 eV per atom)

Na2TiF5
Space group P2_1/c (No. 14), 32 atoms in the conventional cell
Cell: a = 7.453 Å, b = 5.278 Å, c = 11.119 Å, β = 108.28 °
Na ×4 at 0.6551 0.4407 0.8158; neighbours 7 F at 2.23–2.56 Å
Na ×4 at 0.8448 0.0023 0.6423; neighbours 7 F at 2.21–2.80 Å
Ti ×2 at 0.5000 0.0000 0.0000; neighbours 6 F at 1.91–2.03 Å
Ti ×2 at 0.0000 0.0000 0.0000; neighbours 6 F at 1.89–2.03 Å
F ×4 at 0.5224 0.2619 0.1299; neighbours 1 Ti at 1.97 Å, 3 Na at 2.25–2.67 Å
F ×4 at 0.3797 0.2152 0.8598; neighbours 1 Ti at 1.91 Å, 3 Na at 2.25–2.55 Å
F ×4 at 0.7476 0.1508 0.9952; neighbours 2 Ti at 2.03 Å, 2 Na at 2.41–2.44 Å
F ×4 at 0.9486 0.3264 0.3330; neighbours 1 Ti at 2.00 Å, 3 Na at 2.21–2.56 Å
F ×4 at 0.1089 0.1966 0.5800; neighbours 1 Ti at 1.89 Å, 3 Na at 2.23–2.80 Å
Volume 103.8 Å³ per formula unit, formation energy -26.74 eV per formula unit

NaTi3F10
Space group Cc (No. 9), 56 atoms in the conventional cell
Cell: a = 7.597 Å, b = 15.791 Å, c = 7.583 Å, β = 119.52 °
Na ×4 at 0.1265 0.8748 0.0229; neighbours 8 F at 2.12–2.93 Å
Ti ×4 at 0.6308 0.8743 0.9988; neighbours 6 F at 1.91–2.02 Å
Ti ×4 at 0.1329 0.6254 0.9999; neighbours 6 F at 1.83–2.03 Å
Ti ×4 at 0.6317 0.6236 0.9990; neighbours 6 F at 1.83–2.02 Å
F ×4 at 0.1319 0.7410 0.9993; neighbours 1 Ti at 1.83 Å, 1 Na at 2.12 Å
F ×4 at 0.6311 0.5079 0.9939; neighbours 1 Ti at 1.83 Å, 1 Na at 2.12 Å
F ×4 at 0.3346 0.8746 0.4009; neighbours 2 Ti at 2.01 Å, 1 Na at 2.50 Å
F ×4 at 0.4282 0.3754 0.5939; neighbours 2 Ti at 1.99 Å, 1 Na at 2.83 Å
F ×4 at 0.4242 0.6280 0.7020; neighbours 2 Ti at 1.99–2.02 Å, 1 Na at 2.50 Å
F ×4 at 0.2149 0.6220 0.2982; neighbours 2 Ti at 1.92–2.03 Å, 1 Na at 2.73 Å
F ×4 at 0.6315 0.7480 0.9975; neighbours 2 Ti at 1.96–1.99 Å
F ×4 at 0.1314 0.5019 0.9996; neighbours 2 Ti at 1.95–2.02 Å
F ×4 at 0.0518 0.6220 0.7023; neighbours 2 Ti at 1.91–2.03 Å, 1 Na at 2.82 Å
F ×4 at 0.8420 0.6275 0.2917; neighbours 2 Ti at 1.97–2.00 Å, 1 Na at 2.93 Å
Volume 197.9 Å³ per formula unit, formation energy -49.33 eV per formula unit

Na2TiF6
Space group P321 (No. 150), 27 atoms in the conventional cell
Cell: a = 9.150 Å, c = 5.044 Å
Na ×3 at 0.6277 0.0000 0.0000; neighbours 6 F at 2.28–2.39 Å
Na ×3 at 0.2923 0.0000 0.5000; neighbours 6 F at 2.20–2.31 Å
Ti ×2 at 0.6667 0.3333 0.5022; neighbours 6 F at 1.86 Å
Ti ×1 at 0.0000 0.0000 0.0000; neighbours 6 F at 1.86 Å
F ×6 at 0.4737 0.2490 0.2921; neighbours 1 Ti at 1.86 Å, 2 Na at 2.29–2.31 Å
F ×6 at 0.1926 0.1083 0.7901; neighbours 1 Ti at 1.86 Å, 2 Na at 2.20–2.39 Å
F ×6 at 0.4498 0.5914 0.2873; neighbours 1 Ti at 1.86 Å, 2 Na at 2.28–2.31 Å
Volume 121.9 Å³ per formula unit, formation energy -30.52 eV per formula unit
Same arrangement of atoms: Sc2TeO6, Na2PdF6, In2TeO6, Lu2TeO6

# Crystal structures (±0.9 kcal/mol per atom)

### NaTiF4
Space group Pbcn (No. 60), 24 atoms in the conventional cell
Cell: a = 4.935 Å, b = 5.764 Å, c = 11.004 Å
Na ×4 at 0.5000 0.5000 0.5000
Ti ×4 at 0.5000 0.8329 0.2500
F ×8 at 0.3241 0.8124 0.0988
F ×8 at 0.7452 0.5764 0.1855
Volume 78.3 Å³ per formula unit, formation energy -478 kcal/mol

### Na3TiF6
Space group P2_1/c (No. 14), 20 atoms in the conventional cell
Cell: a = 5.506 Å, b = 5.700 Å, c = 9.591 Å, β = 123.79 °
Na ×2 at 0.5000 0.5000 0.5000
Na ×4 at 0.7273 0.0580 0.7407
Ti ×2 at 0.0000 0.5000 0.0000
F ×4 at 0.7633 0.7794 0.9264
F ×4 at 0.8915 0.4353 0.7676
F ×4 at 0.6469 0.3217 0.9430
Volume 125.1 Å³ per formula unit, formation energy -759 kcal/mol

### Na3TlF6
Space group Fm-3m (No. 225), 40 atoms in the conventional cell
Cell: a = 8.537 Å
Na ×8 at 0.7500 0.2500 0.2500
Na ×4 at 0.0000 0.0000 0.0000
Tl ×4 at 0.5000 0.0000 0.0000
F ×24 at 0.5000 0.5000 0.7478
Volume 155.5 Å³ per formula unit, formation energy -560 kcal/mol
Same arrangement of atoms: Na3ScCl6, Na3TbCl6, Na3InCl6, Na3InF6

### Na2UF6
Space group C2/c (No. 15), 36 atoms in the conventional cell
Cell: a = 6.662 Å, b = 11.524 Å, c = 6.789 Å, β = 109.08 °
Na ×4 at 0.5000 0.4183 0.2500
Na ×4 at 0.5000 0.7417 0.2500
U ×4 at 0.5000 0.0918 0.2500
F ×8 at 0.8489 0.0800 0.3711
F ×8 at 0.3839 0.2456 0.3735
F ×8 at 0.6055 0.0785 0.6155
Volume 123.2 Å³ per formula unit, formation energy -746 kcal/mol

### Na2UF6
Space group P-3 (No. 147), 18 atoms in the conventional cell
Cell: a = 6.050 Å, c = 7.181 Å
Na ×1 at 0.0000 0.0000 0.0000
Na ×2 at 0.6667 0.3333 0.6261
Na ×1 at 0.0000 0.0000 0.5000
U ×2 at 0.3333 0.6667 0.8567
F ×6 at 0.9096 0.6175 0.3538
F ×6 at 0.3098 0.9187 0.1058
Volume 113.8 Å³ per formula unit, formation energy -748 kcal/mol

### NaU2F9
Space group Cc (No. 9), 48 atoms in the conventional cell
Cell: a = 11.516 Å, b = 6.957 Å, c = 8.629 Å, β = 103.06 °
Na ×4 at 0.0208 0.6025 0.4032
U ×4 at 0.7007 0.5922 0.3125
U ×4 at 0.3000 0.5928 0.1886
F ×4 at 0.0003 0.0820 0.2505
F ×4 at 0.8519 0.7728 0.2410
F ×4 at 0.1501 0.7665 0.2712
F ×4 at 0.1469 0.3305 0.4703
F ×4 at 0.8551 0.3236 0.0251
F ×4 at 0.6686 0.5417 0.0445
F ×4 at 0.3278 0.5476 0.4561
F ×4 at 0.8587 0.3922 0.3166
F ×4 at 0.1405 0.3846 0.1715
Volume 168.4 Å³ per formula unit, formation energy -1067 kcal/mol

### Na2UF6
Space group Immm (No. 71), 18 atoms in the conventional cell
Cell: a = 3.990 Å, b = 5.473 Å, c = 11.322 Å
Na ×4 at 0.5000 0.5000 0.3274
U ×2 at 0.0000 0.0000 0.5000
F ×8 at 0.0000 0.7561 0.3453
F ×4 at 0.5000 0.2294 0.5000
Volume 123.6 Å³ per formula unit, formation energy -746 kcal/mol

### Na3UF7
Space group Cm (No. 8), 22 atoms in the conventional cell
Cell: a = 7.870 Å, b = 7.807 Å, c = 6.650 Å, β = 126.25 °
Na ×4 at 0.9850 0.2724 0.4802
Na ×2 at 0.0422 0.5000 0.0510
U ×2 at 0.4816 0.5000 0.0194
F ×2 at 0.8193 0.5000 0.1611
F ×4 at 0.1142 0.7615 0.2464
F ×4 at 0.4032 0.2975 0.7494
F ×2 at 0.4009 0.5000 0.2947
F ×2 at 0.6263 0.0000 0.7716
Volume 164.7 Å³ per formula unit, formation energy -876 kcal/mol